## Relaxed crystal structures (calculated, ±5 kJ/mol per atom)

### CoSiN2
Space group I-42d (No. 122), 16 atoms in the conventional cell
Cell: a = 4.447 Å, c = 8.217 Å
Co ×4; neighbours 4 N at 2.03 Å
Si ×4; neighbours 4 N at 1.74 Å
N ×8; neighbours 2 Si at 1.74 Å, 2 Co at 2.03 Å
Volume 40.6 Å³ per formula unit, formation energy −250 kJ/mol
Same arrangement of atoms: MgSiAs2, MgSiN2, CuAlS2, ZnSiP2

---

### Gd2CoSi2
Space group C2/m (No. 12), 20 atoms in the conventional cell
Cell: a = 10.563 Å, b = 4.145 Å, c = 10.038 Å, β = 119.28 °
Gd ×4; neighbours 7 Si at 2.89–3.31 Å, 4 Co at 2.94–3.16 Å, 7 Gd at 3.48–4.15 Å
Gd ×4; neighbours 6 Si at 2.90–3.18 Å, 2 Co at 3.33 Å, 9 Gd at 3.47–4.15 Å
Co ×4; neighbours 4 Si at 2.35–2.53 Å, 6 Gd at 2.94–3.33 Å, 2 Co at 3.02 Å
Si ×4; neighbours 3 Co at 2.35 Å, 6 Gd at 2.90–3.31 Å
Si ×4; neighbours 1 Co at 2.53 Å, 1 Si at 2.54 Å, 7 Gd at 2.89–3.18 Å
Volume 95.8 Å³ per formula unit, formation energy −372 kJ/mol

---

### Li8CoO6
Space group P6_3cm (No. 185), 30 atoms in the conventional cell
Cell: a = 5.462 Å, c = 10.692 Å
Li ×6; neighbours 4 O at 1.95–2.01 Å
Li ×6; neighbours 4 O at 1.93–2.18 Å
Li ×4; neighbours 4 O at 1.94–2.02 Å
Co ×2; neighbours 4 O at 1.78–1.83 Å
O ×6; neighbours 1 Co at 1.78 Å, 4 Li at 1.94–1.96 Å
O ×4; neighbours 7 Li at 1.93–2.02 Å
O ×2; neighbours 1 Co at 1.83 Å, 6 Li at 2.01–2.18 Å
Volume 138.2 Å³ per formula unit, formation energy −2735 kJ/mol
Same arrangement of atoms: Na8SnO6, Li8CrO6, Li8CrS6, Li8SiO6

---

### MgLaFeSnO6
Space group Pc (No. 7), 20 atoms in the conventional cell
Cell: a = 5.379 Å, b = 5.569 Å, c = 9.423 Å, β = 124.42 °
La ×2; neighbours 12 O at 2.33–3.37 Å
Mg ×2; neighbours 6 O at 2.14–2.35 Å
Fe ×2; neighbours 6 O at 1.97–2.09 Å
Sn ×2; neighbours 6 O at 2.02–2.07 Å
O ×2; neighbours 1 Sn at 2.07 Å, 1 Fe at 2.09 Å, 1 Mg at 2.14 Å, 2 La at 2.54–3.26 Å
O ×2; neighbours 1 Fe at 2.04 Å, 1 Sn at 2.07 Å, 1 Mg at 2.21 Å, 2 La at 2.65–2.77 Å
O ×2; neighbours 1 Fe at 2.05 Å, 1 Sn at 2.06 Å, 1 Mg at 2.19 Å, 2 La at 2.64–2.79 Å
O ×2; neighbours 1 Fe at 2.01 Å, 1 Sn at 2.06 Å, 1 Mg at 2.25 Å, 2 La at 2.33–3.15 Å
O ×2; neighbours 1 Fe at 1.97 Å, 1 Sn at 2.03 Å, 1 Mg at 2.28 Å, 2 La at 2.38–3.37 Å
O ×2; neighbours 1 Fe at 1.97 Å, 1 Sn at 2.02 Å, 1 Mg at 2.35 Å, 2 La at 2.37–3.35 Å
Volume 116.4 Å³ per formula unit, formation energy −2443 kJ/mol

---

### K4Pb9
Space group P2_1/m (No. 11), 52 atoms in the conventional cell
Cell: a = 9.541 Å, b = 13.072 Å, c = 15.673 Å, β = 103.99 °
K ×4; neighbours 9 Pb at 3.58–4.31 Å, 6 K at 4.34–4.89 Å
K ×2; neighbours 9 Pb at 3.64–4.17 Å, 6 K at 4.59–4.84 Å
K ×4; neighbours 9 Pb at 3.53–4.20 Å, 6 K at 4.29–5.04 Å
K ×4; neighbours 8 Pb at 3.58–4.04 Å, 6 K at 3.99–5.04 Å
K ×2; neighbours 9 Pb at 3.50–4.25 Å, 6 K at 4.29–4.89 Å
Pb ×2; neighbours 5 Pb at 3.18–3.43 Å, 4 K at 3.83–3.91 Å
Pb ×2; neighbours 5 Pb at 3.10–3.41 Å, 3 K at 3.64–3.77 Å
Pb ×4; neighbours 5 Pb at 3.09–3.49 Å, 4 K at 3.54–4.20 Å
Pb ×4; neighbours 4 Pb at 3.11–3.30 Å, 4 K at 3.64–3.95 Å
Pb ×2; neighbours 5 Pb at 3.09–3.49 Å, 3 K at 3.59–3.71 Å
Pb ×4; neighbours 4 Pb at 3.09–3.22 Å, 4 K at 3.58–3.74 Å
Pb ×2; neighbours 4 Pb at 3.09–3.12 Å, 5 K at 3.50–3.91 Å
Pb ×4; neighbours 4 Pb at 3.09–3.18 Å, 4 K at 3.58–4.25 Å
Pb ×4; neighbours 5 Pb at 3.08–3.53 Å, 4 K at 3.53–3.75 Å
Pb ×4; neighbours 5 Pb at 3.08–3.53 Å, 3 K at 3.61–3.73 Å
Pb ×2; neighbours 4 Pb at 3.10–3.14 Å, 4 K at 3.59–3.81 Å
Pb ×2; neighbours 5 Pb at 3.09–3.43 Å, 5 K at 3.62–4.31 Å
Volume 474.2 Å³ per formula unit, formation energy −232 kJ/mol

---

### GaFe2O4
Space group Imma (No. 74), 28 atoms in the conventional cell
Cell: a = 5.920 Å, b = 5.941 Å, c = 8.437 Å
Ga ×4; neighbours 6 O at 1.99 Å
Fe ×4; neighbours 6 O at 2.02 Å
Fe ×4; neighbours 4 O at 1.98–2.00 Å
O ×8; neighbours 3 Fe at 1.98–2.02 Å, 1 Ga at 1.99 Å
O ×8; neighbours 2 Ga at 1.99 Å, 2 Fe at 2.00–2.03 Å
Volume 74.2 Å³ per formula unit, formation energy −1241 kJ/mol


## Relaxed crystal structure

Cu3As
Space group Pmmn (No. 59), 8 atoms in the conventional cell
Cell: a = 4.222 Å, b = 5.271 Å, c = 4.633 Å
Cu ×2; neighbours 4 As at 2.63 Å, 8 Cu at 2.64–2.68 Å
Cu ×4; neighbours 8 Cu at 2.55–2.68 Å, 4 As at 2.58–2.76 Å
As ×2; neighbours 12 Cu at 2.58–2.76 Å
Volume 51.6 Å³ per formula unit, formation energy -11 kJ/mol